Lowest-energy products of mixtures of solids, 0 K (computed)

WCl6 + CCl3: no products of lower energy found
3 CCl4 + 4 Ir = 3 C + 4 IrCl3   -144 ± 9 kcal/mol
MnI2 + YI3: no products of lower energy found
WSe2 + Cu: no products of lower energy found
ZnSe + Sc2Se3: no products of lower energy found
MnF2 + RuF4 = MnF3 + RuF3   -6 ± 1.3 kcal/mol
3 NiS + 2 Dy = 3 Ni + Dy2S3   -211 ± 6 kcal/mol
KF + BF3 = KBF4   -39 ± 1 kcal/mol
NdBr3 + Hg: no products of lower energy found
2 Tb2Se3 + 3 Zr = 4 TbSe + Zr2Se + ZrSe   -30 ± 11 kcal/mol

* * *

3 HfO2 + 4 Pm ⟶ 3 Hf + 2 Pm2O3
Formation energies (kJ/mol): HfO2 -1122; Pm 0; Hf 0; Pm2O3 -1834.
ΔE = 3×(0) + 2×(-1834) − 3×(-1122) − 4×(0) = -302 ± 20 kJ/mol

FeCl3 + Al ⟶ Fe + AlCl3
Formation energies (kJ/mol): FeCl3 -409.3; Al 0.0; Fe 0.0; AlCl3 -710.7.
ΔE = 1×(0.0) + 1×(-710.7) − 1×(-409.3) − 1×(0.0) ≈ -301 ± 10 kJ/mol

SrS + La: no products of lower energy found

TcF4 + SbF3: no products of lower energy found

3 CsF + Tb ⟶ 3 Cs + TbF3
Formation energies (kJ/mol): CsF -555.3; Tb 0.0; Cs 0.0; TbF3 -1698.3.
ΔE = 3×(0.0) + 1×(-1698.3) − 3×(-555.3) − 1×(0.0) ≈ -32 ± 13 kJ/mol

Bi2Te3 + 2 Sm ⟶ 2 Bi + Sm2Te3
Formation energies (kJ/mol): Bi2Te3 -83; Sm 0; Bi 0; Sm2Te3 -811.
ΔE = 2×(0) + 1×(-811) − 1×(-83) − 2×(0) = -728 ± 30 kJ/mol

SnF4 + AsF5: no products of lower energy found

Np2O5 + ZnO: no products of lower energy found

CdTe + Na2Te: no products of lower energy found

4 PBr3 + 3 Zr ⟶ 4 P + 3 ZrBr4
Formation energies (kJ/mol): PBr3 -158.1; Zr 0.0; P 0.0; ZrBr4 -696.9.
ΔE = 4×(0.0) + 3×(-696.9) − 4×(-158.1) − 3×(0.0) ≈ -1458 ± 40 kJ/mol